# Crystal structures (calculated, ±0.9 kcal/mol per atom)

### Tl3AsS4
Space group Pnma (No. 62), 32 atoms in the conventional cell
Cell: a = 8.866 Å, b = 10.748 Å, c = 9.055 Å
Tl ×8 at 0.9342 0.5495 0.1955; neighbours 7 S at 3.05–3.48 Å
Tl ×4 at 0.3914 0.2500 0.1104; neighbours 5 S at 3.01–3.44 Å
As ×4 at 0.2815 0.2500 0.5267; neighbours 4 S at 2.16–2.19 Å
S ×4 at 0.9940 0.7500 0.9327; neighbours 1 As at 2.16 Å, 6 Tl at 3.09–3.48 Å
S ×8 at 0.8440 0.5856 0.5356; neighbours 1 As at 2.16 Å, 4 Tl at 3.01–3.45 Å
S ×4 at 0.6931 0.7500 0.2332; neighbours 1 As at 2.19 Å, 5 Tl at 3.05–3.21 Å
Volume 215.7 Å³ per formula unit, formation energy -57 kcal/mol

---

### KAgNpS3
Space group Cmcm (No. 63), 24 atoms in the conventional cell
Cell: a = 4.056 Å, b = 13.809 Å, c = 10.383 Å
K ×4 at 0.5000 0.2594 0.7500; neighbours 8 S at 3.16–3.50 Å
Np ×4 at 0.5000 0.0000 0.0000; neighbours 6 S at 2.72–2.75 Å
Ag ×4 at 0.0000 0.0466 0.7500; neighbours 4 S at 2.47–2.55 Å
S ×8 at 0.0000 0.1280 0.9615; neighbours 1 Ag at 2.47 Å, 2 Np at 2.72 Å, 3 K at 3.38–3.50 Å
S ×4 at 0.0000 0.4351 0.7500; neighbours 2 Ag at 2.55 Å, 2 Np at 2.75 Å, 2 K at 3.16 Å
Volume 145.4 Å³ per formula unit, formation energy -191 kcal/mol

---

### Ca4Bi6O13
Space group P1 (No. 1), 23 atoms in the conventional cell
Cell: a = 3.683 Å, b = 4.577 Å, c = 22.596 Å, α = 89.19 °, β = 89.73 °, γ = 89.72 °
Ca ×1 at 0.7251 0.0374 0.9504; neighbours 6 O at 2.29–2.84 Å
Ca ×1 at 0.6849 0.0434 0.8002; neighbours 6 O at 2.29–2.83 Å
Ca ×1 at 0.1991 0.5395 0.8781; neighbours 6 O at 2.20–2.90 Å
Ca ×1 at 0.1903 0.5482 0.7234; neighbours 5 O at 2.25–2.44 Å
Bi ×1 at 0.5914 0.0475 0.6363; neighbours 5 O at 2.14–2.69 Å
Bi ×1 at 0.3865 0.1280 0.4055; neighbours 5 O at 2.10–2.80 Å
Bi ×1 at 0.0938 0.0500 0.1713; neighbours 5 O at 2.11–2.85 Å
Bi ×1 at 0.2025 0.5238 0.5329; neighbours 5 O at 2.11–2.75 Å
Bi ×1 at 0.9109 0.5097 0.2977; neighbours 5 O at 2.11–2.76 Å
Bi ×1 at 0.4778 0.4285 0.0607; neighbours 4 O at 2.07–2.68 Å
O ×1 at 0.1915 0.0953 0.5683; neighbours 4 Bi at 2.11–2.75 Å
O ×1 at 0.8437 0.1049 0.3490; neighbours 3 Bi at 2.11–2.38 Å
O ×1 at 0.5678 0.0352 0.1183; neighbours 3 Bi at 2.11–2.28 Å
O ×1 at 0.2351 0.0494 0.7124; neighbours 1 Bi at 2.16 Å, 4 Ca at 2.31–2.83 Å
O ×1 at 0.6885 0.5450 0.7806; neighbours 6 Ca at 2.25–2.90 Å
O ×1 at 0.1856 0.0418 0.8608; neighbours 6 Ca at 2.29–2.84 Å
O ×1 at 0.2061 0.1209 0.0115; neighbours 1 Bi at 2.07 Å, 2 Ca at 2.29–2.38 Å
O ×1 at 0.6959 0.5477 0.9321; neighbours 4 Ca at 2.20–2.37 Å
O ×1 at 0.6645 0.3901 0.4822; neighbours 3 Bi at 2.14–2.38 Å
O ×1 at 0.3345 0.3001 0.2512; neighbours 3 Bi at 2.11–2.57 Å
O ×1 at 0.4772 0.5783 0.6262; neighbours 3 Bi at 2.21–2.47 Å, 1 Ca at 2.44 Å
O ×1 at 0.3079 0.5491 0.3699; neighbours 4 Bi at 2.10–2.80 Å
O ×1 at 0.0673 0.4662 0.1290; neighbours 4 Bi at 2.12–2.85 Å
Volume 380.9 Å³ per formula unit, formation energy -943 kcal/mol